# Crystal structure (computed, from a machine-learned potential, ±3 kJ/mol per atom)

### LiV3P3O13
Space group P2_1/m (No. 11), 40 atoms in the conventional cell
Cell: a = 7.239 Å, b = 6.236 Å, c = 10.532 Å, β = 99.99 °
Li ×2 at 0.6124 0.2500 0.6346
V ×2 at 0.3602 0.7500 0.6996
V ×2 at 0.7736 0.7500 0.9468
V ×2 at 0.0000 0.0000 0.5000
P ×2 at 0.2275 0.7500 0.9788
P ×2 at 0.7345 0.7500 0.2697
P ×2 at 0.3061 0.2500 0.3786
O ×2 at 0.3467 0.2500 0.2407
O ×4 at 0.7234 0.0516 0.9383
O ×2 at 0.7976 0.7500 0.1419
O ×4 at 0.2036 0.0444 0.4043
O ×2 at 0.6481 0.2500 0.1263
O ×2 at 0.8592 0.2500 0.4005
O ×2 at 0.0207 0.7500 0.9134
O ×4 at 0.6144 0.5588 0.2966
O ×2 at 0.5074 0.2500 0.4545
O ×2 at 0.0892 0.2500 0.6186
Volume 234.1 Å³ per formula unit, formation energy -4950 kJ/mol